Crystal structure (calculated, machine-learned potential, ±5 kJ/mol per atom)

### Sm2FeSi3
Space group P-6m2 (No. 187), 6 atoms in the conventional cell
Cell: a = 4.056 Å, c = 8.122 Å
Sm ×2 at 0.6667 0.3333 0.2467
Fe ×1 at 0.0000 0.0000 0.0000
Si ×1 at 0.0000 0.0000 0.5000
Si ×1 at 0.3333 0.6667 0.0000
Si ×1 at 0.3333 0.6667 0.5000
Volume 115.7 Å³ per formula unit, formation energy -310 kJ/mol

* * *

Polymorphs of Sm2Fe15Ga2 (±7 meV/atom)

A) Cm, 264.3 Å³ per formula unit, energy above the lowest 0 meV/atom; a = 9.682 Å, b = 8.494 Å, c = 6.514 Å, β = 99.3 °
   Sm: 15 to 17 Fe at 3.02–3.41 Å, 2 to 4 Ga at 3.11–3.26 Å, 3 Sm at 4.02–4.92 Å
   Ga: 9 Fe at 2.48–2.68 Å, 3 Sm at 3.11–3.26 Å
   Fe: 7 to 13 Fe at 2.39–3.52 Å, 1 to 3 Sm at 3.02–3.41 Å, 0 to 2 Ga at 2.48–2.68 Å
B) R-3m, 264.5 Å³ per formula unit, energy above the lowest 55 meV/atom; a = 8.541 Å, c = 12.561 Å
   Sm: 18 Fe at 3.00–3.34 Å, 1 Ga at 3.06 Å, 4 Sm at 3.87–4.94 Å
   Ga: 1 Ga at 2.59 Å, 12 Fe at 2.59–2.87 Å, 1 Sm at 3.06 Å
   Fe: 8 to 9 Fe at 2.47–3.42 Å, 1 to 2 Ga at 2.59–2.87 Å, 2 to 3 Sm at 3.00–3.34 Å

* * *

SmLGa, L = Ni, Pd and Pt, space group Pnma (No. 62) (±0.05 eV per atom)

- SmNiGa: a 6.901 Å, b 4.313 Å, c 7.365 Å, volume per formula unit 54.8 Å³, L–Ga distance 2.53 Å, energy of formation -1.98 eV per formula unit
- SmPdGa: a 6.986 Å, b 4.466 Å, c 7.611 Å, volume per formula unit 59.4 Å³, L–Ga distance 2.61 Å, energy of formation -2.84 eV per formula unit
- SmPtGa: a 6.993 Å, b 4.418 Å, c 7.640 Å, volume per formula unit 59.0 Å³, L–Ga distance 2.60 Å, energy of formation -3.39 eV per formula unit

* * *

Crystal structure (±0.7 kcal/mol per atom)

### SmGa3B4O12
Space group R32 (No. 155), 60 atoms in the conventional cell
Cell: a = 9.451 Å, c = 7.446 Å
Sm ×3 at 0.0000 0.0000 0.5000; neighbours 12 O at 2.36–3.12 Å
Ga ×9 at 0.4480 0.4480 0.5000; neighbours 6 O at 1.92–2.00 Å
B ×9 at 0.2217 0.8884 0.3333; neighbours 3 O at 1.37 Å
B ×3 at 0.6667 0.3333 0.3333; neighbours 3 O at 1.38 Å
O ×18 at 0.2148 0.0285 0.3142; neighbours 1 B at 1.37 Å, 1 Ga at 1.92 Å, 1 Sm at 2.36 Å
O ×9 at 0.8126 0.4793 0.3333; neighbours 1 B at 1.38 Å, 2 Ga at 1.98 Å
O ×9 at 0.7426 0.0759 0.6667; neighbours 1 B at 1.38 Å, 2 Ga at 2.00 Å, 2 Sm at 3.12 Å
Volume 192.0 Å³ per formula unit, formation energy -1260 kcal/mol
Same arrangement of atoms: DyGa3B4O12, SmAl3B4O12, HoAl3B4O12, GdCr3B4O12

* * *

Crystal structure (±0.05 eV per atom)

SmCo3Ga2
Space group P6/mmm (No. 191), 18 atoms in the conventional cell
Cell: a = 8.983 Å, c = 3.865 Å
Sm ×1 at 0.0000 0.0000 0.0000
Sm ×2 at 0.6667 0.3333 0.5000
Ga ×6 at 0.6861 0.6861 0.5000
Co ×3 at 0.5000 0.5000 0.0000
Co ×6 at 0.8176 0.1824 0.0000
Volume 90.0 Å³ per formula unit, formation energy -2.32 eV per formula unit
Same arrangement of atoms: NdCo3Ga2, YCo3Ga2, TbCo3Ga2, TmNi3Ga2

* * *

Crystal structures (±1.2 kcal/mol per atom)

SmAlGa
Space group P-6m2 (No. 187), 3 atoms in the conventional cell
Cell: a = 4.418 Å, c = 3.743 Å
Sm ×1 at 0.0000 0.0000 0.5000; neighbours 6 Al at 3.16 Å, 6 Ga at 3.16 Å, 8 Sm at 3.74–4.42 Å
Al ×1 at 0.3333 0.6667 0.0000; neighbours 3 Ga at 2.55 Å, 6 Sm at 3.16 Å
Ga ×1 at 0.6667 0.3333 0.0000; neighbours 3 Al at 2.55 Å, 6 Sm at 3.16 Å
Volume 63.3 Å³ per formula unit, formation energy -46 kcal/mol

---

Mo3WTe2S6
Space group P3m1 (No. 156), 12 atoms in the conventional cell
Cell: a = 3.231 Å, c = 34.890 Å
Te ×1 at 0.6667 0.3333 0.3396; neighbours 3 Mo at 2.67 Å, 6 Te at 3.23 Å
Te ×1 at 0.6667 0.3333 0.2298; neighbours 3 Mo at 2.67 Å, 6 Te at 3.23 Å
Mo ×1 at 0.6667 0.3333 0.0937; neighbours 6 S at 2.42 Å
Mo ×1 at 0.6667 0.3333 0.4750; neighbours 6 S at 2.42 Å
Mo ×1 at 0.0000 0.0000 0.2847; neighbours 6 Te at 2.67 Å, 6 Mo at 3.23 Å
W ×1 at 0.0000 0.0000 0.6495; neighbours 6 S at 2.42 Å
S ×1 at 0.6667 0.3333 0.6937; neighbours 3 W at 2.42 Å
S ×1 at 0.0000 0.0000 0.0497; neighbours 3 Mo at 2.42 Å
S ×1 at 0.0000 0.0000 0.4310; neighbours 3 Mo at 2.42 Å
S ×1 at 0.0000 0.0000 0.1378; neighbours 3 Mo at 2.42 Å
S ×1 at 0.0000 0.0000 0.5191; neighbours 3 Mo at 2.42 Å
S ×1 at 0.6667 0.3333 0.6053; neighbours 3 W at 2.42 Å
Volume 315.4 Å³ per formula unit, formation energy -196 kcal/mol

* * *

### SmGaO3
Space group Pm-3m (No. 221), 5 atoms in the conventional cell
Cell: a = 3.804 Å
Sm ×1 at 0.5000 0.5000 0.5000; neighbours 12 O at 2.69 Å
Ga ×1 at 0.0000 0.0000 0.0000; neighbours 6 O at 1.90 Å
O ×3 at 0.0000 0.0000 0.5000; neighbours 2 Ga at 1.90 Å, 4 Sm at 2.69 Å
Volume 55.0 Å³ per formula unit, formation energy -338 kcal/mol
Same arrangement of atoms: RbGeO3, NaGeO3, KAuF3, PdEuH3

### Mg14AlC
Space group P1 (No. 1), 16 atoms in the conventional cell
Cell: a = 6.219 Å, b = 6.311 Å, c = 8.876 Å, α = 90.07 °, β = 90.51 °, γ = 104.10 °
Mg ×1 at 0.6466 0.9339 0.6290; neighbours 11 Mg at 3.09–3.43 Å
Mg ×1 at 0.0268 0.3768 0.6309; neighbours 11 Mg at 3.04–3.40 Å
Mg ×1 at 0.6204 0.3991 0.1336; neighbours 1 C at 2.30 Å, 8 Mg at 2.73–3.37 Å, 1 Al at 2.90 Å
Mg ×1 at 0.5174 0.3913 0.6114; neighbours 11 Mg at 3.00–3.32 Å
Mg ×1 at 0.1109 0.8501 0.1173; neighbours 1 C at 2.28 Å, 8 Mg at 2.85–3.08 Å, 2 Al at 3.01–3.21 Å
Mg ×1 at 0.1481 0.9244 0.6305; neighbours 11 Mg at 3.04–3.51 Å
Mg ×1 at 0.9402 0.1537 0.3173; neighbours 1 C at 2.41 Å, 11 Mg at 2.86–3.51 Å, 1 Al at 2.92 Å
Mg ×1 at 0.9773 0.2285 0.9801; neighbours 1 C at 2.28 Å, 8 Mg at 2.97–3.46 Å, 1 Al at 3.02 Å
Mg ×1 at 0.2981 0.5360 0.3041; neighbours 1 C at 2.40 Å, 9 Mg at 2.82–3.40 Å, 1 Al at 3.04 Å
Mg ×1 at 0.3385 0.6259 0.8790; neighbours 1 Al at 2.92 Å, 11 Mg at 3.04–3.37 Å
Mg ×1 at 0.8408 0.6539 0.3922; neighbours 10 Mg at 2.93–3.43 Å, 1 Al at 3.20 Å
Mg ×1 at 0.8305 0.6466 0.8576; neighbours 9 Mg at 2.97–3.20 Å, 1 Al at 3.08 Å
Mg ×1 at 0.4083 0.0721 0.3449; neighbours 1 C at 2.28 Å, 9 Mg at 2.85–3.30 Å, 1 Al at 2.96 Å
Mg ×1 at 0.4139 0.1306 0.9065; neighbours 1 C at 2.50 Å, 9 Mg at 2.73–3.46 Å, 1 Al at 3.04 Å
Al ×1 at 0.6298 0.8608 0.1159; neighbours 11 Mg at 2.90–3.21 Å
C ×1 at 0.2524 0.2163 0.1496; neighbours 7 Mg at 2.28–2.50 Å
Volume 337.9 Å³ per formula unit, formation energy 52 kcal/mol

### Fe2OF3
Space group C2/m (No. 12), 48 atoms in the conventional cell
Cell: a = 9.474 Å, b = 6.091 Å, c = 10.396 Å, β = 114.90 °
Fe ×8 at 0.3767 0.2436 0.2504; neighbours 2 O at 1.91 Å, 4 F at 2.00–2.05 Å
Fe ×2 at 0.0000 0.0000 0.0000; neighbours 6 F at 1.94–2.06 Å
Fe ×2 at 0.5000 0.0000 0.0000; neighbours 2 O at 2.06 Å, 4 F at 2.10 Å
Fe ×4 at 0.7617 0.0000 0.4801; neighbours 1 O at 1.90 Å, 5 F at 2.08–2.14 Å
O ×4 at 0.4217 0.0000 0.1575; neighbours 3 Fe at 1.91–2.06 Å
O ×4 at 0.8357 0.0000 0.3361; neighbours 3 Fe at 1.90–1.92 Å
F ×8 at 0.6559 0.7457 0.1047; neighbours 3 Fe at 2.00–2.10 Å
F ×4 at 0.3220 0.0000 0.3580; neighbours 3 Fe at 2.05–2.14 Å
F ×4 at 0.4265 0.5000 0.1481; neighbours 3 Fe at 1.94–2.05 Å
F ×8 at 0.5969 0.7522 0.3971; neighbours 3 Fe at 2.00–2.08 Å
Volume 68.0 Å³ per formula unit, formation energy -308 kcal/mol

### Li9Co7O16
Space group C2/m (No. 12), 64 atoms in the conventional cell
Cell: a = 9.694 Å, b = 5.597 Å, c = 9.401 Å, β = 99.93 °
Li ×8 at 0.8776 0.2569 0.2531; neighbours 6 O at 2.05–2.11 Å
Li ×4 at 0.6255 0.5000 0.2528; neighbours 6 O at 1.98–2.09 Å
Li ×4 at 0.6211 0.0000 0.2529; neighbours 6 O at 2.05–2.11 Å
Li ×2 at 0.0000 0.5000 0.5000; neighbours 6 O at 1.99 Å
Co ×2 at 0.5000 0.5000 0.5000; neighbours 6 O at 1.88–1.91 Å
Co ×4 at 0.7500 0.2500 0.5000; neighbours 6 O at 1.88–1.91 Å
Co ×4 at 0.7501 0.0000 0.9999; neighbours 6 O at 1.90 Å
Co ×4 at 0.5000 0.2503 0.0000; neighbours 6 O at 1.91 Å
O ×8 at 0.5692 0.7367 0.3889; neighbours 2 Co at 1.88 Å, 4 Li at 1.98–2.07 Å
O ×8 at 0.8149 0.2506 0.8903; neighbours 3 Co at 1.91 Å, 3 Li at 2.09 Å
O ×4 at 0.8059 0.5000 0.3889; neighbours 2 Co at 1.88 Å, 4 Li at 1.98–2.07 Å
O ×4 at 0.5653 0.5000 0.8905; neighbours 3 Co at 1.90 Å, 3 Li at 2.09–2.11 Å
O ×4 at 0.8149 0.0000 0.3898; neighbours 3 Co at 1.91 Å, 3 Li at 2.09 Å
O ×4 at 0.5647 0.0000 0.8893; neighbours 3 Co at 1.91 Å, 3 Li at 2.05 Å
Volume 251.2 Å³ per formula unit, formation energy -1290 kcal/mol

### Co20InSb60
Space group C2/m (No. 12), 162 atoms in the conventional cell
Cell: a = 12.754 Å, b = 9.020 Å, c = 32.518 Å, β = 101.31 °
In ×2 at 0.5000 0.5000 0.5000; neighbours 12 Sb at 3.35–3.40 Å
Co ×8 at 0.5500 0.7494 0.6003; neighbours 6 Sb at 2.52 Å
Co ×8 at 0.6501 0.2500 0.8003; neighbours 6 Sb at 2.51 Å
Co ×4 at 0.7500 0.7500 0.0000; neighbours 6 Sb at 2.52 Å
Co ×8 at 0.8503 0.7502 0.7005; neighbours 6 Sb at 2.51–2.52 Å
Co ×8 at 0.4501 0.7500 0.9001; neighbours 6 Sb at 2.51 Å
Co ×4 at 0.2500 0.7500 0.5000; neighbours 6 Sb at 2.53 Å
Sb ×8 at 0.7327 0.8418 0.6344; neighbours 2 Co at 2.51 Å, 2 Sb at 2.85–2.97 Å
Sb ×8 at 0.3338 0.8418 0.8335; neighbours 2 Co at 2.51 Å, 2 Sb at 2.85–2.98 Å
Sb ×8 at 0.9338 0.8418 0.0330; neighbours 2 Co at 2.52 Å, 2 Sb at 2.85–2.98 Å
Sb ×8 at 0.0338 0.3417 0.2324; neighbours 2 Co at 2.52 Å, 2 Sb at 2.86–2.98 Å
Sb ×8 at 0.1359 0.8408 0.4317; neighbours 2 Co at 2.53 Å, 2 Sb at 2.87–2.97 Å, 1 In at 3.39 Å
Sb ×8 at 0.5952 0.8356 0.5320; neighbours 2 Co at 2.52 Å, 2 Sb at 2.87–2.97 Å, 1 In at 3.35 Å
Sb ×8 at 0.1953 0.8348 0.7322; neighbours 2 Co at 2.51 Å, 2 Sb at 2.86–2.98 Å
Sb ×8 at 0.7952 0.8348 0.9318; neighbours 2 Co at 2.52 Å, 2 Sb at 2.85–2.98 Å
Sb ×8 at 0.8948 0.3349 0.1313; neighbours 2 Co at 2.52 Å, 2 Sb at 2.85–2.98 Å
Sb ×8 at 0.9947 0.8354 0.3311; neighbours 2 Co at 2.52 Å, 2 Sb at 2.86–2.97 Å
Sb ×4 at 0.3390 0.0000 0.6661; neighbours 2 Co at 2.51 Å, 2 Sb at 2.85–2.97 Å
Sb ×4 at 0.9360 0.0000 0.8650; neighbours 2 Co at 2.52 Å, 2 Sb at 2.85–2.98 Å
Sb ×4 at 0.0357 0.5000 0.0645; neighbours 2 Co at 2.52 Å, 2 Sb at 2.85–2.98 Å
Sb ×4 at 0.6350 0.5000 0.2639; neighbours 2 Co at 2.52 Å, 2 Sb at 2.85–2.97 Å
Sb ×4 at 0.2323 0.5000 0.4638; neighbours 2 Co at 2.53 Å, 2 Sb at 2.88–2.97 Å, 1 In at 3.39 Å
Sb ×4 at 0.4646 0.0000 0.6026; neighbours 2 Co at 2.52 Å, 2 Sb at 2.85–2.97 Å
Sb ×4 at 0.5630 0.5000 0.8020; neighbours 2 Co at 2.52 Å, 2 Sb at 2.85–2.97 Å
Sb ×4 at 0.6626 0.0000 0.0014; neighbours 2 Co at 2.52 Å, 2 Sb at 2.85–2.98 Å
Sb ×4 at 0.7624 0.5000 0.2009; neighbours 2 Co at 2.52 Å, 2 Sb at 2.85–2.98 Å
Sb ×4 at 0.3593 0.5000 0.3997; neighbours 2 Co at 2.53 Å, 2 Sb at 2.88–2.97 Å, 1 In at 3.40 Å
Volume 1834.2 Å³ per formula unit, formation energy -416 kcal/mol

### Cs2KCrC6N6
Space group P2_1/c (No. 14), 32 atoms in the conventional cell
Cell: a = 7.664 Å, b = 8.285 Å, c = 13.340 Å, β = 123.80 °
Cs ×4 at 0.7813 0.0804 0.2529; neighbours 7 N at 3.16–3.83 Å
K ×2 at 0.0000 0.0000 0.0000; neighbours 6 N at 2.77–2.81 Å
Cr ×2 at 0.5000 0.5000 0.0000; neighbours 6 C at 2.06 Å
C ×4 at 0.7579 0.3669 0.0380; neighbours 1 N at 1.17 Å, 1 Cr at 2.07 Å
C ×4 at 0.6777 0.7087 0.0484; neighbours 1 N at 1.17 Å, 1 Cr at 2.07 Å
C ×4 at 0.5876 0.4709 0.1756; neighbours 1 N at 1.17 Å, 1 Cr at 2.06 Å
N ×4 at 0.9064 0.2930 0.0627; neighbours 1 C at 1.17 Å, 1 K at 2.79 Å, 3 Cs at 3.30–3.83 Å
N ×4 at 0.7825 0.8240 0.0775; neighbours 1 C at 1.17 Å, 1 K at 2.81 Å, 2 Cs at 3.16–3.46 Å
N ×4 at 0.6356 0.4495 0.2743; neighbours 1 C at 1.17 Å, 1 K at 2.77 Å, 2 Cs at 3.20–3.32 Å
Volume 351.9 Å³ per formula unit, formation energy -87 kcal/mol

### CuGe2N3
Space group Cmc2_1 (No. 36), 24 atoms in the conventional cell
Cell: a = 9.509 Å, b = 5.495 Å, c = 5.132 Å
Cu ×4 at 0.0000 0.3448 0.5020; neighbours 4 N at 2.05–2.22 Å
Ge ×8 at 0.6650 0.3352 0.5069; neighbours 4 N at 1.80–1.87 Å
N ×8 at 0.6881 0.3523 0.1447; neighbours 3 Ge at 1.87 Å, 1 Cu at 2.22 Å
N ×4 at 0.0000 0.2950 0.1070; neighbours 2 Ge at 1.80 Å, 2 Cu at 2.05 Å
Volume 67.0 Å³ per formula unit, formation energy -8 kcal/mol

### Mn2NiPtSb2
Space group R3m (No. 160), 18 atoms in the conventional cell
Cell: a = 4.270 Å, c = 20.985 Å
Mn ×3 at 0.3333 0.6667 0.9134; neighbours 3 Ni at 2.59 Å, 1 Pt at 2.69 Å, 6 Sb at 2.94–3.01 Å
Mn ×3 at 0.0000 0.0000 0.7540; neighbours 1 Ni at 2.54 Å, 3 Pt at 2.64 Å, 6 Sb at 3.02–3.13 Å
Ni ×3 at 0.0000 0.0000 0.8749; neighbours 4 Sb at 2.53–2.59 Å, 4 Mn at 2.54–2.59 Å
Sb ×3 at 0.0000 0.0000 0.9953; neighbours 1 Ni at 2.53 Å, 3 Pt at 2.65 Å, 6 Mn at 3.01–3.13 Å
Sb ×3 at 0.6667 0.3333 0.8371; neighbours 3 Ni at 2.59 Å, 1 Pt at 2.70 Å, 6 Mn at 2.94–3.02 Å
Pt ×3 at 0.6667 0.3333 0.7085; neighbours 4 Mn at 2.64–2.69 Å, 4 Sb at 2.65–2.70 Å
Volume 110.5 Å³ per formula unit, formation energy -61 kcal/mol
Same arrangement of atoms: Mn2NiCuSb2, Ti2FeNiSb2, Mn2PtAuSb2, Mn2PtCuSb2

* * *

Polymorphs of SmNiGa3 (±0.8 kcal/mol)

a) I4mm, 87.9 Å³ per formula unit, relative energy 0.0 kcal/mol
   Sm: 12 Ga at 3.07–3.29 Å, 5 Ni at 3.26–3.68 Å, 4 Sm at 4.16 Å
   Ga: 2 Ni at 2.36 Å, 6 Ga at 2.67–2.94 Å, 4 Sm at 3.27–3.29 Å
   Ga: 1 Ni at 2.29 Å, 4 Ga at 2.67 Å, 4 Sm at 3.07 Å
   Ni: 5 Ga at 2.29–2.36 Å, 5 Sm at 3.26–3.68 Å
b) I-4m2, 87.0 Å³ per formula unit, relative energy 7.4 kcal/mol
   Sm: 12 Ga at 3.12–3.33 Å, 4 Ni at 3.33 Å, 4 Sm at 4.06 Å
   Ga: 3 Ga at 2.47 Å, 2 Ni at 2.47 Å, 4 Sm at 3.12 Å
   Ga: 4 Ga at 2.47 Å, 4 Ni at 2.87 Å, 4 Sm at 3.33 Å
   Ni: 8 Ga at 2.47–2.87 Å, 4 Sm at 3.33 Å